Relaxed crystal structure (computed, ±0.03 eV per atom)

### BaCaMoF7
Space group P2_1/c (No. 14), 40 atoms in the conventional cell
Cell: a = 5.659 Å, b = 10.902 Å, c = 9.604 Å, β = 90.92 °
Ba ×4 at 0.2270 0.3492 0.4774; neighbours 11 F at 2.57–3.39 Å
Ca ×4 at 0.8010 0.4272 0.1402; neighbours 7 F at 2.21–2.45 Å
Mo ×4 at 0.3072 0.6563 0.2034; neighbours 6 F at 2.03–2.07 Å
F ×4 at 0.3879 0.3929 0.8926; neighbours 1 Mo at 2.04 Å, 1 Ca at 2.25 Å, 1 Ba at 2.91 Å
F ×4 at 0.1579 0.9904 0.6025; neighbours 1 Mo at 2.05 Å, 2 Ca at 2.25–2.45 Å
F ×4 at 0.0070 0.7423 0.2763; neighbours 1 Mo at 2.07 Å, 1 Ca at 2.42 Å, 2 Ba at 2.91–2.99 Å
F ×4 at 0.5865 0.4419 0.6270; neighbours 1 Mo at 2.03 Å, 2 Ba at 2.67–2.71 Å
F ×4 at 0.2143 0.7631 0.5199; neighbours 1 Mo at 2.03 Å, 1 Ca at 2.36 Å, 2 Ba at 2.78–3.39 Å
F ×4 at 0.4913 0.8061 0.2754; neighbours 1 Mo at 2.05 Å, 1 Ca at 2.28 Å, 2 Ba at 2.96–3.30 Å
F ×4 at 0.0881 0.9817 0.1472; neighbours 1 Ca at 2.21 Å, 2 Ba at 2.57–2.59 Å
Volume 148.1 Å³ per formula unit, formation energy -34.83 eV per formula unit